## BaX2 (Pnma), X = F, Cl, Br and I (calculated, machine-learned potential, ±0.03 eV/atom)

| compound | a (Å) | b (Å) | c (Å) | volume per formula unit (Å³) | energy of formation (eV/atom) |
| --- | --- | --- | --- | --- | --- |
| BaF2 | 6.654 | 4.010 | 7.883 | 52.6 | -4.169 |
| BaCl2 | 7.796 | 4.687 | 9.373 | 85.6 | -2.989 |
| BaBr2 | 8.185 | 4.917 | 9.863 | 99.2 | -2.582 |
| BaI2 | 8.802 | 5.257 | 10.603 | 122.7 | -2.108 |

* * *

## TC2 (I4/mmm), T = La, Ce, Pr, Nd, Sm, Eu, Gd, Tb, Dy, Ho, Er, Tm, Yb and Lu (±5 kJ/mol per atom)

compound: LaC2, CeC2, PrC2, NdC2, SmC2, EuC2, GdC2, TbC2, DyC2, HoC2, ErC2, TmC2, YbC2, LuC2
a (Å): 3.917, 3.840, 3.817, 3.790, 3.742, 4.004, 3.695, 3.665, 3.643, 3.620, 3.598, 3.580, 3.627, 3.545
c (Å): 6.565, 6.457, 6.415, 6.377, 6.311, 6.697, 6.252, 6.199, 6.164, 6.139, 6.111, 6.080, 6.138, 6.038
volume per formula unit (Å³): 50.3, 47.6, 46.7, 45.8, 44.2, 53.7, 42.7, 41.6, 40.9, 40.2, 39.6, 39.0, 40.4, 37.9
T–C distance (Å): 2.64, 2.58, 2.56, 2.54, 2.51, 2.72, 2.48, 2.45, 2.43, 2.42, 2.41, 2.39, 2.43, 2.37
energy of formation (kJ/mol): -85, -92, -90, -92, -96, -46, -91, -100, -101, -103, -105, -101, -53, -88

* * *

## XC2N2S2 (C2/c), X = Ca, Sr and Ba (±0.03 eV per atom)

| compound | a (Å) | b (Å) | c (Å) | β (°) | X–N distance (Å) | energy of formation (eV per formula unit) |
| --- | --- | --- | --- | --- | --- | --- |
| CaC2N2S2 | 9.521 | 6.385 | 7.764 | 91.2 | 2.52 | -3.47 |
| SrC2N2S2 | 9.781 | 6.584 | 8.075 | 91.7 | 2.66 | -3.84 |
| BaC2N2S2 | 10.102 | 6.835 | 8.402 | 93.2 | 2.83 | -3.98 |